Crystal structure (calculated, machine-learned potential, ±0.7 kcal/mol per atom)

### LiVF4
Space group C2/m (No. 12), 24 atoms in the conventional cell
Cell: a = 12.407 Å, b = 3.981 Å, c = 6.440 Å, β = 107.46 °
Li ×4 at 0.0843 0.0000 0.2016; neighbours 5 F at 1.86–2.14 Å
V ×4 at 0.2036 0.0000 0.7955; neighbours 6 F at 1.81–2.15 Å
F ×4 at 0.0727 0.0000 0.8852; neighbours 2 Li at 1.86–2.00 Å, 1 V at 1.88 Å
F ×4 at 0.1353 0.0000 0.5053; neighbours 1 V at 1.81 Å, 1 Li at 1.87 Å
F ×4 at 0.2213 0.5000 0.8568; neighbours 3 V at 2.03–2.15 Å
F ×4 at 0.1470 0.5000 0.2042; neighbours 1 V at 1.85 Å, 2 Li at 2.14 Å
Volume 75.8 Å³ per formula unit, formation energy -429 kcal/mol